## Relaxed crystal structures (computed, from a machine-learned potential, ±1.2 kcal/mol per atom)

Cu3N
Space group P1 (No. 1), 32 atoms in the conventional cell
Cell: a = 7.538 Å, b = 7.553 Å, c = 7.571 Å, α = 90.05 °, β = 90.10 °, γ = 90.16 °
Cu ×1 at 0.2341 0.5149 0.4955; neighbours 2 N at 1.89 Å, 3 Cu at 2.54–2.60 Å
Cu ×1 at 0.7337 0.5174 0.4942; neighbours 2 N at 1.89 Å, 5 Cu at 2.59–2.70 Å
Cu ×1 at 0.4842 0.7704 0.4940; neighbours 2 N at 1.87–1.92 Å, 3 Cu at 2.59–2.69 Å
Cu ×1 at 0.4831 0.2776 0.4934; neighbours 2 N at 1.86–1.92 Å, 6 Cu at 2.58–2.67 Å
Cu ×1 at 0.9834 0.5118 0.7529; neighbours 2 N at 1.87–1.91 Å, 1 Cu at 2.65 Å
Cu ×1 at 0.4846 0.0227 0.7579; neighbours 2 N at 1.88 Å, 2 Cu at 2.68 Å
Cu ×1 at 0.9836 0.5128 0.2598; neighbours 2 N at 1.87–1.93 Å, 8 Cu at 2.59–2.70 Å
Cu ×1 at 0.4845 0.0228 0.2590; neighbours 2 N at 1.90 Å, 10 Cu at 2.61–2.70 Å
Cu ×1 at 0.2344 0.0243 0.0099; neighbours 2 N at 1.88 Å, 7 Cu at 2.66–2.69 Å
Cu ×1 at 0.7343 0.0196 0.0103; neighbours 2 N at 1.88 Å, 6 Cu at 2.65–2.69 Å
Cu ×1 at 0.9831 0.7725 0.0089; neighbours 2 N at 1.89 Å, 4 Cu at 2.65–2.68 Å
Cu ×1 at 0.9862 0.2735 0.0094; neighbours 2 N at 1.88 Å, 6 Cu at 2.62–2.66 Å
Cu ×1 at 0.2371 0.5228 0.0218; neighbours 2 N at 1.87–1.91 Å, 4 Cu at 2.60–2.64 Å
Cu ×1 at 0.7314 0.5249 0.0224; neighbours 2 N at 1.87–1.91 Å, 5 Cu at 2.61–2.66 Å
Cu ×1 at 0.4861 0.7693 0.0250; neighbours 2 N at 1.87–1.92 Å, 5 Cu at 2.61–2.66 Å
Cu ×1 at 0.4842 0.2763 0.0229; neighbours 2 N at 1.87–1.92 Å, 5 Cu at 2.61–2.68 Å
Cu ×1 at 0.9837 0.0345 0.7530; neighbours 2 N at 1.87–1.91 Å, 3 Cu at 2.65 Å
Cu ×1 at 0.9851 0.7726 0.5041; neighbours 2 N at 1.88 Å, 4 Cu at 2.59–2.70 Å
Cu ×1 at 0.4845 0.5237 0.7576; neighbours 2 N at 1.88 Å
Cu ×1 at 0.7369 0.0324 0.5041; neighbours 2 N at 1.87–1.91 Å, 5 Cu at 2.63–2.68 Å
Cu ×1 at 0.7392 0.7719 0.2644; neighbours 11 Cu at 2.59–2.70 Å
Cu ×1 at 0.2333 0.2755 0.2595; neighbours 10 Cu at 2.54–2.69 Å
Cu ×1 at 0.9837 0.0332 0.2596; neighbours 2 N at 1.87–1.93 Å, 8 Cu at 2.62–2.70 Å
Cu ×1 at 0.2314 0.0372 0.5049; neighbours 2 N at 1.86–1.91 Å, 5 Cu at 2.59–2.67 Å
N ×1 at 0.9843 0.0233 0.0045; neighbours 6 Cu at 1.88–1.93 Å
N ×1 at 0.9846 0.0226 0.5068; neighbours 5 Cu at 1.86–1.89 Å
N ×1 at 0.4843 0.5229 0.0060; neighbours 5 Cu at 1.87 Å
N ×1 at 0.4840 0.5237 0.5099; neighbours 5 Cu at 1.86–1.89 Å
N ×1 at 0.9844 0.5232 0.5064; neighbours 5 Cu at 1.87–1.89 Å
N ×1 at 0.4842 0.0244 0.5095; neighbours 6 Cu at 1.88–1.92 Å
N ×1 at 0.9841 0.5226 0.0050; neighbours 6 Cu at 1.88–1.93 Å
N ×1 at 0.4844 0.0227 0.0074; neighbours 6 Cu at 1.88–1.92 Å
Volume 53.9 Å³ per formula unit, formation energy 26 kcal/mol

---

Mn3S2O12
Space group P2_1/c (No. 14), 68 atoms in the conventional cell
Cell: a = 6.927 Å, b = 9.486 Å, c = 12.574 Å, β = 90.08 °
Mn ×4 at 0.7909 0.2452 0.7473; neighbours 6 O at 1.88–2.16 Å
Mn ×4 at 0.5838 0.5534 0.1450; neighbours 5 O at 1.60–2.04 Å, 1 Mn at 2.81 Å
Mn ×4 at 0.4217 0.4611 0.6316; neighbours 6 O at 1.59–2.19 Å, 1 Mn at 2.81 Å
S ×4 at 0.6941 0.2489 0.4937; neighbours 4 O at 1.45–1.50 Å
S ×4 at 0.7851 0.5657 0.7474; neighbours 4 O at 1.44–1.50 Å
O ×4 at 0.5445 0.1408 0.4827; neighbours 1 S at 1.46 Å, 1 Mn at 2.01 Å
O ×4 at 0.3997 0.8907 0.9990; neighbours 1 S at 1.50 Å, 2 Mn at 2.16–2.19 Å
O ×4 at 0.8044 0.2228 0.5899; neighbours 1 S at 1.45 Å, 1 Mn at 1.99 Å
O ×4 at 0.1752 0.7497 0.0970; neighbours 1 S at 1.46 Å, 1 Mn at 1.97 Å
O ×4 at 0.8967 0.4309 0.7357; neighbours 1 S at 1.50 Å, 1 Mn at 1.91 Å
O ×4 at 0.0805 0.1814 0.7452; neighbours 1 S at 1.44 Å, 1 Mn at 2.10 Å
O ×4 at 0.2465 0.3796 0.5781; neighbours 1 Mn at 1.59 Å
O ×4 at 0.7908 0.5814 0.0923; neighbours 1 Mn at 1.60 Å
O ×4 at 0.6872 0.0632 0.7602; neighbours 3 Mn at 1.83–1.96 Å
O ×4 at 0.5116 0.3439 0.7346; neighbours 3 Mn at 1.82–2.16 Å
O ×4 at 0.6618 0.5838 0.6522; neighbours 1 S at 1.48 Å, 1 Mn at 2.05 Å
O ×4 at 0.3337 0.4412 0.1558; neighbours 1 S at 1.47 Å, 1 Mn at 2.04 Å
Volume 206.6 Å³ per formula unit, formation energy -579 kcal/mol